Crystal structures (calculated, ±0.04 eV/atom)

CuZrTiS4
Space group Imma (No. 74), 28 atoms in the conventional cell
Cell: a = 7.102 Å, b = 7.314 Å, c = 10.164 Å
Zr ×4 at 0.5000 0.5000 0.5000; neighbours 6 S at 2.55 Å
Ti ×4 at 0.2500 0.2500 0.7500; neighbours 6 S at 2.47 Å
Cu ×4 at 0.5000 0.2500 0.1331; neighbours 4 S at 2.27 Å
S ×8 at 0.7505 0.2500 0.9929; neighbours 1 Cu at 2.28 Å, 1 Ti at 2.47 Å, 2 Zr at 2.55 Å
S ×8 at 0.0000 0.4848 0.7494; neighbours 1 Cu at 2.27 Å, 2 Ti at 2.47 Å, 1 Zr at 2.55 Å
Volume 132.0 Å³ per formula unit, formation energy -1.413 eV/atom

Rb2Th7Se15
Space group P2_1/c (No. 14), 96 atoms in the conventional cell
Cell: a = 15.222 Å, b = 7.853 Å, c = 21.763 Å, β = 90.50 °
Rb ×4 at 0.5448 0.5499 0.7682; neighbours 9 Se at 3.28–3.79 Å
Rb ×4 at 0.8924 0.9531 0.9419; neighbours 9 Se at 3.28–4.35 Å
Th ×4 at 0.5963 0.9182 0.9231; neighbours 8 Se at 2.88–3.61 Å
Th ×4 at 0.6175 0.0242 0.5611; neighbours 8 Se at 2.93–3.11 Å
Th ×4 at 0.7122 0.5259 0.6050; neighbours 8 Se at 2.92–3.12 Å
Th ×4 at 0.7487 0.0679 0.7450; neighbours 8 Se at 2.85–4.00 Å
Th ×4 at 0.9208 0.9244 0.5857; neighbours 8 Se at 2.88–3.86 Å
Th ×4 at 0.0468 0.9769 0.7741; neighbours 8 Se at 2.94–3.11 Å
Th ×4 at 0.2384 0.9453 0.6142; neighbours 9 Se at 2.91–3.74 Å
Se ×4 at 0.5463 0.6642 0.5471; neighbours 4 Th at 2.88–3.04 Å
Se ×4 at 0.5668 0.3090 0.6437; neighbours 4 Th at 2.92–4.00 Å, 2 Rb at 3.28–3.32 Å
Se ×4 at 0.5784 0.5361 0.9283; neighbours 4 Th at 2.98–3.03 Å, 1 Rb at 3.52 Å
Se ×4 at 0.6275 0.1968 0.8329; neighbours 3 Th at 2.85–3.04 Å, 2 Rb at 3.35–3.60 Å
Se ×4 at 0.6411 0.8285 0.6746; neighbours 3 Th at 2.92–3.02 Å, 2 Rb at 3.34–3.56 Å
Se ×4 at 0.7324 0.7928 0.8436; neighbours 3 Th at 2.88–3.06 Å, 2 Rb at 3.46–3.79 Å
Se ×4 at 0.7592 0.8110 0.5113; neighbours 5 Th at 2.94–3.61 Å, 1 Rb at 3.28 Å
Se ×4 at 0.7835 0.1667 0.6190; neighbours 4 Th at 2.90–3.04 Å
Se ×4 at 0.8871 0.8352 0.7143; neighbours 4 Th at 2.87–3.00 Å
Se ×4 at 0.9029 0.5500 0.5958; neighbours 3 Th at 2.92–2.98 Å, 2 Rb at 3.32–3.35 Å
Se ×4 at 0.9700 0.6643 0.8425; neighbours 4 Th at 2.94–3.74 Å, 1 Rb at 3.36 Å
Se ×4 at 0.0887 0.8716 0.5288; neighbours 3 Th at 2.88–2.98 Å, 2 Rb at 3.36–4.35 Å
Se ×4 at 0.1028 0.7021 0.6811; neighbours 5 Th at 2.96–3.86 Å, 1 Rb at 3.32 Å
Se ×4 at 0.2386 0.9529 0.7599; neighbours 4 Th at 2.94–3.17 Å, 1 Rb at 3.44 Å
Se ×4 at 0.2995 0.6781 0.5122; neighbours 4 Th at 2.94–3.20 Å, 1 Rb at 3.56 Å
Volume 650.4 Å³ per formula unit, formation energy -1.969 eV/atom


Crystal structures (±0.05 eV per atom)

### Rb4SbO4
Space group P2_1/c (No. 14), 36 atoms in the conventional cell
Cell: a = 10.737 Å, b = 6.823 Å, c = 11.823 Å, β = 112.60 °
Rb ×4 at 0.9489 0.7181 0.8052; neighbours 6 O at 2.89–3.50 Å
Rb ×4 at 0.8569 0.1761 0.8833; neighbours 4 O at 2.75–2.83 Å
Rb ×4 at 0.6595 0.3996 0.5946; neighbours 5 O at 2.74–2.90 Å
Rb ×4 at 0.5559 0.8998 0.6837; neighbours 6 O at 2.84–3.46 Å
Sb ×4 at 0.7683 0.6368 0.9981; neighbours 4 O at 1.92–1.99 Å
O ×4 at 0.7948 0.0262 0.6443; neighbours 1 Sb at 1.98 Å, 5 Rb at 2.83–2.91 Å
O ×4 at 0.8678 0.8857 0.0478; neighbours 1 Sb at 1.97 Å, 6 Rb at 2.75–3.50 Å
O ×4 at 0.7135 0.5335 0.8284; neighbours 1 Sb at 1.99 Å, 5 Rb at 2.75–3.13 Å
O ×4 at 0.5924 0.7371 0.9720; neighbours 1 Sb at 1.92 Å, 5 Rb at 2.74–3.46 Å
Volume 199.9 Å³ per formula unit, formation energy -13.91 eV per formula unit

---

### Lu6Nb4Al43
Space group P6_3/mcm (No. 193), 106 atoms in the conventional cell
Cell: a = 11.005 Å, c = 17.618 Å
Lu ×12 at 0.0000 0.4696 0.0962; neighbours 15 Al at 3.02–3.44 Å, 1 Lu at 3.46 Å, 1 Nb at 3.46 Å
Nb ×2 at 0.0000 0.0000 0.0000; neighbours 12 Al at 2.68–2.88 Å
Nb ×6 at 0.0000 0.2735 0.2500; neighbours 10 Al at 2.61–2.75 Å, 2 Lu at 3.46 Å
Al ×12 at 0.5932 0.4442 0.2500; neighbours 1 Nb at 2.69 Å, 7 Al at 2.72–2.86 Å, 2 Lu at 3.06 Å
Al ×12 at 0.0000 0.8414 0.6152; neighbours 2 Nb at 2.68 Å, 9 Al at 2.73–3.02 Å, 1 Lu at 3.44 Å
Al ×12 at 0.4943 0.2472 0.0000; neighbours 8 Al at 2.72–3.02 Å, 4 Lu at 3.10–3.39 Å
Al ×6 at 0.0000 0.8513 0.2500; neighbours 2 Nb at 2.61 Å, 10 Al at 2.83–2.92 Å
Al ×8 at 0.6667 0.3333 0.1245; neighbours 9 Al at 2.70–2.83 Å, 3 Lu at 3.23 Å
Al ×12 at 0.0000 0.7428 0.0295; neighbours 9 Al at 2.72–3.01 Å, 1 Nb at 2.88 Å, 2 Lu at 3.22 Å
Al ×24 at 0.3958 0.2371 0.1611; neighbours 7 Al at 2.70–3.02 Å, 1 Nb at 2.75 Å, 2 Lu at 3.02–3.30 Å
Volume 924.0 Å³ per formula unit, formation energy -17.44 eV per formula unit